## MnFe2P3O12 polymorphs (calculated, from a machine-learned potential, ±12 kJ/mol)

1) C2/c, 209.5 Å³ per formula unit, relative energy 69.7 kJ/mol; a = 13.941 Å, b = 8.532 Å, c = 8.568 Å, β = 124.7 °
   Mn: 6 O at 1.94–2.26 Å
   Fe: 6 O at 1.88–2.21 Å
   P: 4 O at 1.51–1.57 Å
   O: 1 P at 1.51–1.57 Å, 1 Fe at 1.88–2.21 Å, 0 to 1 Mn at 1.94–2.26 Å

2) Pm, 200.6 Å³ per formula unit, relative energy 0.0 kJ/mol; a = 4.757 Å, b = 17.371 Å, c = 9.710 Å, β = 90.3 °
   Mn: 6 O at 1.85–2.26 Å
   Fe: 6 O at 1.90–2.14 Å
   P: 4 O at 1.50–1.56 Å
   O: 1 P at 1.50–1.56 Å, 0 to 1 Mn at 1.85–2.26 Å, 0 to 2 Fe at 1.90–2.14 Å